## Bond lengths by coordination number (computed, from a machine-learned potential)

bond  neighbours  average length, median (Å)  average length, middle 80% (Å)  crystals  example
U–O   5           2.18                        2.17–2.27                       6         Cs2U2O5
U–O   6           2.11                        2.05–2.24                       180       Sr2CoUO6
U–O   7           2.33                        2.18–2.41                       17        Sr2U4O11
U–O   8           2.34                        2.24–2.38                       80        CeU5O12
U–O   10          2.43                        2.42–2.48                       8         UH4C4O10
U–O   12          2.65                        2.46–2.80                       11        CuUMo12O54

* * *

## Lowest-energy products of mixtures of solids, 0 K

UO3 + V2O5 -> V2UO8
Formation energies (eV): UO3 −12.88; V2O5 −16.27; V2UO8 −29.21.
ΔE = 1×(−29.21) − 1×(−12.88) − 1×(−16.27) = −0.06 ± 0.18 eV

YbBr3 + ZrBr4: no products of lower energy found

UO3 + 2 Pm -> U + Pm2O3
Formation energies (eV): UO3 −12.88; Pm 0.00; U 0.00; Pm2O3 −19.01.
ΔE = 1×(0.00) + 1×(−19.01) − 1×(−12.88) − 2×(0.00) = −6.13 ± 0.12 eV

YbBr3 + GaBr3: no products of lower energy found

TbI3 + CdI2: no products of lower energy found

7 PdO + 3 V -> 7 Pd + V3O7
Formation energies (eV): PdO −1.17; V 0.00; Pd 0.00; V3O7 −23.86.
ΔE = 7×(0.00) + 1×(−23.86) − 7×(−1.17) − 3×(0.00) = −15.67 ± 0.3 eV